# Reaction energies between solids at 0 K (computed)

2 Si3N4 + 5 Sr3N2 = 3 Sr5Si2N6   -279 ± 30 kcal/mol
Cr2S3 + 3 Nd2S3 = 2 Nd3CrS6   -4 ± 11 kcal/mol
CsI + TlI3 = CsTlI4   -4 ± 1 kcal/mol
3 K2S + ZnS = K6ZnS4   -17 ± 6 kcal/mol
2 P2O5 + La2O3 = La2P4O13   -164 ± 7 kcal/mol
ZrS2 + Ce2S3 = Ce2ZrS5   -13 ± 4 kcal/mol
7 Y2O3 + Re2O7 = 2 Y7ReO14   -6 ± 15 kcal/mol
2 Bi2O3 + 3 SiO2 = Bi4Si3O12   -18 ± 7 kcal/mol

---

4 BaO + ZrO2 = Ba4ZrO6   -18 ± 4 kcal/mol
4 HgSe + CdSe = CdHg4Se5   0 ± 7 kcal/mol
5 TlF + SnF4 = Tl5SnF9   -36 ± 3 kcal/mol
CsF + 2 CuF2 = CsCu2F5   -13 ± 1.3 kcal/mol
Cs2O + 9 B2O3 = 2 CsB9O14   -112 ± 15 kcal/mol
Tl2S + 3 Sb2S3 = 2 TlSb3S5   -12 ± 9 kcal/mol
MnS + 3 Nd2S3 = Nd6MnS10   16 ± 9 kcal/mol
AlF3 + FeF2 = AlFeF5   2 ± 1.2 kcal/mol

---

4 BaF2 + 3 YF3 ⟶ Ba4Y3F17   -91 ± 17 kJ/mol
3 Bi2S3 + K2S ⟶ 2 KBi3S5   -49 ± 40 kJ/mol
WO3 + 3 CaO ⟶ Ca3WO6   -201 ± 16 kJ/mol
CsF + EuF2 ⟶ CsEuF3   16 ± 4 kJ/mol
P2O5 + 4 CuO ⟶ Cu4P2O9   -282 ± 20 kJ/mol
5 Ga2O3 + 3 Y2O3 ⟶ 2 Y3Ga5O12   -277 ± 60 kJ/mol

---

SrSe + 4 EuSe → SrEu4Se5
Formation energies (kJ/mol): SrSe -459.5; EuSe -456.5; SrEu4Se5 -2283.6.
ΔE = 1×(-2283.6) − 1×(-459.5) − 4×(-456.5) ≈ 2 ± 30 kJ/mol

Nb2O5 + B2O3 → 2 NbBO4
Formation energies (kJ/mol): Nb2O5 -1918.8; B2O3 -1294.8; NbBO4 -1635.2.
ΔE = 2×(-1635.2) − 1×(-1918.8) − 1×(-1294.8) ≈ -57 ± 19 kJ/mol

Nb2O5 + 3 TeO2 → Nb2Te3O11
Formation energies (kJ/mol): Nb2O5 -1919; TeO2 -325; Nb2Te3O11 -2895.
ΔE = 1×(-2895) − 1×(-1919) − 3×(-325) = -1 ± 50 kJ/mol

BaI2 + 2 SrI2 → BaSr2I6
Formation energies (kJ/mol): BaI2 -610; SrI2 -568; BaSr2I6 -1731.
ΔE = 1×(-1731) − 1×(-610) − 2×(-568) = 15 ± 6 kJ/mol

Re2O7 + 3 Sm2O3 → 2 Sm3ReO8
Formation energies (kJ/mol): Re2O7 -1287; Sm2O3 -1818; Sm3ReO8 -3545.
ΔE = 2×(-3545) − 1×(-1287) − 3×(-1818) = -349 ± 40 kJ/mol

2 MoO3 + ZrO2 → ZrMo2O8
Formation energies (kJ/mol): MoO3 -753.0; ZrO2 -1099.8; ZrMo2O8 -2613.4.
ΔE = 1×(-2613.4) − 2×(-753.0) − 1×(-1099.8) ≈ -8 ± 18 kJ/mol